# Crystal structures (computed, ±0.05 eV/atom)

Ti3C2
Space group P6_3/mmc (No. 194), 10 atoms in the conventional cell
Cell: a = 3.064 Å, c = 15.066 Å
Ti ×4 at 0.3333 0.6667 0.8441; neighbours 3 C at 2.06 Å, 10 Ti at 2.84–3.06 Å
Ti ×2 at 0.0000 0.0000 0.0000; neighbours 6 C at 2.19 Å, 12 Ti at 2.94–3.06 Å
C ×4 at 0.6667 0.3333 0.9146; neighbours 6 Ti at 2.06–2.19 Å
Volume 61.3 Å³ per formula unit, formation energy -0.723 eV/atom

Eu2CrSbO6
Space group Fm-3m (No. 225), 40 atoms in the conventional cell
Cell: a = 7.851 Å
Eu ×8 at 0.7500 0.2500 0.2500; neighbours 12 O at 2.78 Å
Cr ×4 at 0.5000 0.5000 0.5000; neighbours 6 O at 1.97 Å
Sb ×4 at 0.5000 0.0000 0.5000; neighbours 6 O at 1.95 Å
O ×24 at 0.7513 0.0000 0.0000; neighbours 1 Sb at 1.95 Å, 1 Cr at 1.97 Å, 4 Eu at 2.78 Å
Volume 121.0 Å³ per formula unit, formation energy -2.610 eV/atom